Crystal structures (calculated, from a machine-learned potential, ±3 kJ/mol per atom)

Li2MnCr2O6
Space group Cmce (No. 64), 44 atoms in the conventional cell
Cell: a = 8.593 Å, b = 5.001 Å, c = 9.935 Å
Li ×8; neighbours 4 O at 1.98–2.10 Å
Mn ×4; neighbours 6 O at 1.88–1.94 Å
Cr ×8; neighbours 6 O at 1.94–2.00 Å
O ×16; neighbours 1 Mn at 1.94 Å, 2 Cr at 1.98–2.00 Å, 2 Li at 1.98–2.10 Å
O ×8; neighbours 1 Mn at 1.88 Å, 2 Cr at 1.94 Å
Volume 106.7 Å³ per formula unit, formation energy -2330 kJ/mol

KGdSe2O8
Space group Pna2_1 (No. 33), 96 atoms in the conventional cell
Cell: a = 27.240 Å, b = 5.641 Å, c = 8.950 Å
K ×4; neighbours 11 O at 2.66–3.44 Å
K ×4; neighbours 10 O at 2.60–3.49 Å
Gd ×4; neighbours 8 O at 2.31–2.58 Å
Gd ×4; neighbours 8 O at 2.30–2.64 Å
Se ×4; neighbours 4 O at 1.62–1.65 Å
Se ×4; neighbours 4 O at 1.63 Å
Se ×4; neighbours 4 O at 1.63 Å
Se ×4; neighbours 4 O at 1.62–1.65 Å
O ×4; neighbours 1 Se at 1.63 Å, 1 Gd at 2.33 Å, 1 K at 3.19 Å
O ×4; neighbours 1 Se at 1.63 Å, 1 Gd at 2.33 Å, 1 K at 3.49 Å
O ×4; neighbours 1 Se at 1.63 Å, 1 Gd at 2.40 Å
O ×4; neighbours 1 Se at 1.63 Å, 1 Gd at 2.30 Å, 1 K at 3.31 Å
O ×4; neighbours 1 Se at 1.63 Å, 1 K at 2.60 Å, 1 Gd at 2.64 Å
O ×4; neighbours 1 Se at 1.62 Å, 1 Gd at 2.31 Å, 2 K at 3.44 Å
O ×4; neighbours 1 Se at 1.62 Å, 1 Gd at 2.32 Å, 1 K at 3.11 Å
O ×4; neighbours 1 Se at 1.63 Å, 1 Gd at 2.41 Å
O ×4; neighbours 1 Se at 1.63 Å, 1 Gd at 2.50 Å, 2 K at 2.84–3.35 Å
O ×4; neighbours 1 Se at 1.63 Å, 1 Gd at 2.46 Å, 2 K at 3.03–3.21 Å
O ×4; neighbours 1 Se at 1.65 Å, 1 Gd at 2.41 Å, 2 K at 2.75–2.77 Å
O ×4; neighbours 1 Se at 1.64 Å, 1 Gd at 2.40 Å, 2 K at 2.74–3.04 Å
O ×4; neighbours 1 Se at 1.64 Å, 1 Gd at 2.34 Å, 1 K at 3.11 Å
O ×4; neighbours 1 Se at 1.65 Å, 1 Gd at 2.42 Å, 2 K at 2.75–2.87 Å
O ×4; neighbours 1 Se at 1.64 Å, 1 Gd at 2.58 Å, 1 K at 2.66 Å
O ×4; neighbours 1 Se at 1.64 Å, 1 Gd at 2.35 Å, 2 K at 2.94–3.07 Å
Volume 171.9 Å³ per formula unit, formation energy -2098 kJ/mol

LiCoSbO4
Space group P4_322 (No. 95), 28 atoms in the conventional cell
Cell: a = 6.044 Å, c = 8.407 Å
Li ×4; neighbours 6 O at 1.94–2.32 Å
Co ×4; neighbours 4 O at 1.94–2.02 Å
Sb ×4; neighbours 6 O at 1.91–2.05 Å
O ×8; neighbours 1 Sb at 1.91 Å, 1 Co at 1.94 Å, 2 Li at 1.94–2.15 Å
O ×8; neighbours 2 Sb at 2.00–2.05 Å, 1 Co at 2.02 Å, 1 Li at 2.32 Å
Volume 76.8 Å³ per formula unit, formation energy -1179 kJ/mol
Same arrangement of atoms: LiCrSnO4, LiMnFeO4, LiZnNbO4, LiCrSiO4